Mixtures of solids and their lowest-energy products at 0 K (computed, from a machine-learned potential)

3 Np2Se5 + 10 Sc -> Np + 5 NpSe + 10 ScSe   -2189 ± 110 kJ/mol
3 AgF + Sm -> 3 Ag + SmF3   -1080 ± 13 kJ/mol
3 Ho2Se3 + 9 H2Se -> 9 H2 + 7 Se + Ho6Se11   -85 ± 200 kJ/mol